# Relaxed crystal structure (calculated, ±0.03 eV/atom)

### Na2SeO4
Space group Fddd (No. 70), 56 atoms in the conventional cell, origin choice 2
Cell: a = 6.063 Å, b = 10.061 Å, c = 12.500 Å
Na ×16 at 0.3750 0.0590 0.8750; neighbours 6 O at 2.31–2.55 Å
Se ×8 at 0.1250 0.1250 0.1250; neighbours 4 O at 1.64 Å
O ×32 at 0.9703 0.2232 0.0524; neighbours 1 Se at 1.64 Å, 3 Na at 2.31–2.55 Å
Volume 95.3 Å³ per formula unit, formation energy -1.607 eV/atom